## Crystal structures (calculated, ±0.03 eV/atom)

### Li3Sb3P4O16
Space group P-1 (No. 2), 52 atoms in the conventional cell
Cell: a = 7.785 Å, b = 10.472 Å, c = 11.179 Å, α = 66.76 °, β = 75.30 °, γ = 71.32 °
Li ×2 at 0.1018 0.6515 0.4121; neighbours 5 O at 1.92–2.40 Å
Li ×2 at 0.6971 0.0501 0.9388; neighbours 3 O at 1.80–2.00 Å
Li ×2 at 0.7370 0.7399 0.7052; neighbours 3 O at 1.90–2.08 Å
Sb ×2 at 0.6845 0.7662 0.4114; neighbours 4 O at 1.99–2.29 Å
Sb ×2 at 0.0366 0.8271 0.8673; neighbours 4 O at 1.94–2.10 Å, 1 P at 2.72 Å
Sb ×2 at 0.0620 0.4812 0.8488; neighbours 4 O at 1.94–2.25 Å
P ×2 at 0.8426 0.2518 0.3959; neighbours 3 O at 1.48–1.53 Å, 1 P at 2.24 Å
P ×2 at 0.9134 0.8765 0.1410; neighbours 3 O at 1.59–1.64 Å
P ×2 at 0.3493 0.2560 0.0496; neighbours 3 O at 1.51–1.69 Å
P ×2 at 0.2981 0.8748 0.6515; neighbours 2 O at 1.48–1.50 Å, 1 P at 2.24 Å, 1 Sb at 2.72 Å
O ×2 at 0.3459 0.6255 0.2357; neighbours 1 O at 1.20 Å, 1 Li at 2.40 Å
O ×2 at 0.6213 0.4661 0.8122; neighbours 1 O at 1.20 Å
O ×2 at 0.8492 0.6633 0.5491; neighbours 1 O at 1.54 Å, 1 Sb at 2.00 Å, 2 Li at 2.08–2.17 Å
O ×2 at 0.0343 0.1994 0.3276; neighbours 1 P at 1.53 Å, 1 Li at 1.98 Å
O ×2 at 0.7551 0.4029 0.3089; neighbours 1 P at 1.53 Å, 1 Sb at 2.18 Å
O ×2 at 0.0493 0.9540 0.1538; neighbours 1 P at 1.59 Å, 1 Li at 1.98 Å, 1 Sb at 2.10 Å
O ×2 at 0.0881 0.2556 0.7168; neighbours 1 P at 1.64 Å, 1 Sb at 1.99 Å, 1 Li at 2.06 Å
O ×2 at 0.0596 0.6122 0.9400; neighbours 3 Sb at 2.00–2.25 Å
O ×2 at 0.2372 0.0359 0.5993; neighbours 1 P at 1.50 Å, 1 Sb at 2.29 Å
O ×2 at 0.2880 0.3422 0.9020; neighbours 1 P at 1.65 Å, 1 Sb at 1.94 Å
O ×2 at 0.5046 0.1926 0.3380; neighbours 1 P at 1.48 Å, 1 Li at 1.90 Å
O ×2 at 0.0514 0.7835 0.0542; neighbours 1 P at 1.61 Å, 1 Sb at 1.98 Å
O ×2 at 0.1892 0.7728 0.4612; neighbours 1 P at 1.48 Å, 1 Li at 1.92 Å
O ×2 at 0.2176 0.4426 0.4819; neighbours 1 O at 1.54 Å, 1 Li at 1.99 Å, 1 Sb at 2.03 Å
O ×2 at 0.7715 0.8691 0.8976; neighbours 1 P at 1.69 Å, 1 Sb at 1.94 Å, 1 Li at 2.00 Å
O ×2 at 0.4595 0.8343 0.9756; neighbours 1 P at 1.51 Å, 1 Li at 1.80 Å
Volume 392.3 Å³ per formula unit, formation energy -1.576 eV/atom

### Ag2Cr3TaS8
Space group P1 (No. 1), 28 atoms in the conventional cell
Cell: a = 5.976 Å, b = 6.876 Å, c = 13.863 Å, α = 83.29 °, β = 78.23 °, γ = 89.87 °
Ta ×1 at 0.7400 0.7169 0.2521; neighbours 6 S at 2.34–2.58 Å
Ta ×1 at 0.8320 0.5694 0.7523; neighbours 6 S at 2.34–2.58 Å
Cr ×1 at 0.2829 0.3127 0.7473; neighbours 6 S at 2.36–2.46 Å
Cr ×1 at 0.7083 0.1901 0.2449; neighbours 6 S at 2.37–2.43 Å
Cr ×1 at 0.2907 0.8090 0.7451; neighbours 6 S at 2.36–2.45 Å
Cr ×1 at 0.2059 0.9414 0.2489; neighbours 6 S at 2.37–2.46 Å
Cr ×1 at 0.7851 0.0598 0.7473; neighbours 6 S at 2.37–2.45 Å
Cr ×1 at 0.1977 0.4463 0.2476; neighbours 6 S at 2.36–2.44 Å
Ag ×1 at 0.3719 0.9961 0.0158; neighbours 4 S at 2.38–2.82 Å
Ag ×1 at 0.8874 0.1107 0.5194; neighbours 4 S at 2.39–2.68 Å
Ag ×1 at 0.4140 0.3084 0.5134; neighbours 4 S at 2.39–2.90 Å
Ag ×1 at 0.3034 0.4942 0.0193; neighbours 4 S at 2.40–2.71 Å
S ×1 at 0.4867 0.9225 0.3509; neighbours 2 Cr at 2.40–2.43 Å, 1 Ta at 2.40 Å
S ×1 at 0.1681 0.0812 0.6487; neighbours 3 Cr at 2.37–2.41 Å, 2 Ag at 2.51–2.68 Å
S ×1 at 0.9138 0.4676 0.1455; neighbours 2 Cr at 2.40–2.42 Å, 1 Ta at 2.48 Å, 1 Ag at 2.60 Å
S ×1 at 0.4157 0.5390 0.8417; neighbours 2 Cr at 2.37 Å, 1 Ag at 2.40 Å, 1 Ta at 2.54 Å
S ×1 at 0.9303 0.9728 0.1381; neighbours 1 Ta at 2.35 Å, 2 Cr at 2.43–2.46 Å, 1 Ag at 2.82 Å
S ×1 at 0.4050 0.0384 0.8406; neighbours 3 Cr at 2.36 Å, 1 Ag at 2.38 Å
S ×1 at 0.4957 0.4202 0.3396; neighbours 2 Cr at 2.37 Å, 1 Ag at 2.39 Å, 1 Ta at 2.55 Å
S ×1 at 0.1804 0.5894 0.6369; neighbours 1 Ta at 2.35 Å, 2 Cr at 2.43–2.46 Å, 1 Ag at 2.90 Å
S ×1 at 0.4259 0.7169 0.1494; neighbours 2 Cr at 2.40–2.42 Å, 2 Ag at 2.57–2.71 Å, 1 Ta at 2.58 Å
S ×1 at 0.9058 0.2814 0.8527; neighbours 1 Ta at 2.38 Å, 2 Cr at 2.42–2.44 Å
S ×1 at 0.9916 0.1716 0.3424; neighbours 3 Cr at 2.36 Å, 1 Ag at 2.39 Å
S ×1 at 0.6673 0.8296 0.6467; neighbours 2 Cr at 2.38–2.42 Å, 1 Ta at 2.51 Å, 1 Ag at 2.62 Å
S ×1 at 0.9971 0.6687 0.3586; neighbours 1 Ta at 2.34 Å, 2 Cr at 2.44 Å
S ×1 at 0.6678 0.3365 0.6494; neighbours 2 Cr at 2.39–2.42 Å, 1 Ta at 2.58 Å, 2 Ag at 2.66–2.67 Å
S ×1 at 0.4160 0.2158 0.1500; neighbours 3 Cr at 2.39–2.41 Å, 2 Ag at 2.58–2.66 Å
S ×1 at 0.9137 0.7933 0.8554; neighbours 1 Ta at 2.34 Å, 2 Cr at 2.45 Å
Volume 276.9 Å³ per formula unit, formation energy -0.791 eV/atom

### MoW3Se6S2
Space group P3m1 (No. 156), 12 atoms in the conventional cell
Cell: a = 3.245 Å, c = 34.270 Å
Mo ×1 at 0.3333 0.6667 0.2828; neighbours 6 S at 2.42 Å
W ×1 at 0.0000 0.0000 0.0992; neighbours 6 Se at 2.52 Å
W ×1 at 0.0000 0.0000 0.4655; neighbours 6 Se at 2.52 Å
W ×1 at 0.3333 0.6667 0.6554; neighbours 6 Se at 2.52 Å
Se ×1 at 0.0000 0.0000 0.7045; neighbours 3 W at 2.52 Å
Se ×1 at 0.3333 0.6667 0.0501; neighbours 3 W at 2.52 Å
Se ×1 at 0.3333 0.6667 0.4164; neighbours 3 W at 2.52 Å
Se ×1 at 0.3333 0.6667 0.1483; neighbours 3 W at 2.52 Å
Se ×1 at 0.3333 0.6667 0.5146; neighbours 3 W at 2.52 Å
Se ×1 at 0.0000 0.0000 0.6063; neighbours 3 W at 2.52 Å
S ×1 at 0.0000 0.0000 0.3276; neighbours 3 Mo at 2.42 Å
S ×1 at 0.0000 0.0000 0.2381; neighbours 3 Mo at 2.42 Å
Volume 312.4 Å³ per formula unit, formation energy -0.688 eV/atom

### CdHg3C6N6S6Cl2
Space group R3c (No. 161), 288 atoms in the conventional cell
Cell: a = 11.104 Å, c = 59.775 Å
Cd ×6 at 0.6667 0.3333 0.5571; neighbours 6 N at 2.29–2.32 Å
Cd ×6 at 0.6667 0.3333 0.3748; neighbours 6 N at 2.31 Å
Hg ×18 at 0.6142 0.7661 0.6225; neighbours 2 S at 2.41–2.45 Å, 2 Cl at 2.67–2.77 Å
Hg ×18 at 0.8570 0.5953 0.6459; neighbours 2 S at 2.41–2.43 Å, 2 Cl at 2.74 Å
C ×18 at 0.3875 0.2186 0.5935; neighbours 1 N at 1.16 Å, 1 S at 1.67 Å
C ×18 at 0.2169 0.3582 0.3619; neighbours 1 N at 1.16 Å, 1 S at 1.67 Å
C ×18 at 0.8285 0.1206 0.5077; neighbours 1 N at 1.16 Å, 1 S at 1.67 Å
C ×18 at 0.7867 0.1513 0.4057; neighbours 1 N at 1.16 Å, 1 S at 1.67 Å
S ×18 at 0.1666 0.4560 0.5840; neighbours 1 C at 1.67 Å, 1 Hg at 2.41 Å
S ×18 at 0.5615 0.4903 0.4462; neighbours 1 C at 1.67 Å, 1 Hg at 2.43 Å
S ×18 at 0.1337 0.5039 0.5183; neighbours 1 C at 1.67 Å, 1 Hg at 2.41 Å
S ×18 at 0.7521 0.1765 0.4897; neighbours 1 C at 1.67 Å, 1 Hg at 2.45 Å
N ×18 at 0.4531 0.5927 0.4132; neighbours 1 C at 1.16 Å, 1 Cd at 2.32 Å
N ×18 at 0.8820 0.0829 0.5203; neighbours 1 C at 1.16 Å, 1 Cd at 2.31 Å
N ×18 at 0.8664 0.4115 0.5365; neighbours 1 C at 1.16 Å, 1 Cd at 2.29 Å
N ×18 at 0.1105 0.9142 0.5637; neighbours 1 C at 1.16 Å, 1 Cd at 2.31 Å
Cl ×6 at 0.3333 0.6667 0.4649; neighbours 3 Hg at 2.74 Å
Cl ×18 at 0.0900 0.5753 0.6372; neighbours 3 Hg at 2.67–2.77 Å
Volume 531.9 Å³ per formula unit, formation energy 0.088 eV/atom